Crystal structures (calculated, ±0.05 eV/atom)

BeH8N2F4
Space group Pna2_1 (No. 33), 120 atoms in the conventional cell
Cell: a = 15.029 Å, b = 5.856 Å, c = 10.454 Å
Be ×4 at 0.5037 0.7582 0.4177; neighbours 4 F at 1.54–1.56 Å
Be ×4 at 0.2539 0.7575 0.0813; neighbours 4 F at 1.54–1.56 Å
H ×4 at 0.7032 0.3479 0.1812; neighbours 1 N at 1.03 Å
H ×4 at 0.6667 0.0759 0.1771; neighbours 1 N at 1.02 Å
H ×4 at 0.5950 0.2852 0.1487; neighbours 1 N at 1.03 Å
H ×4 at 0.6357 0.2460 0.2953; neighbours 1 N at 1.02 Å
H ×4 at 0.7838 0.4015 0.9234; neighbours 1 N at 1.03 Å
H ×4 at 0.7952 0.1297 0.9726; neighbours 1 N at 1.03 Å
H ×4 at 0.8205 0.2052 0.8222; neighbours 1 N at 1.02 Å
H ×4 at 0.7136 0.2028 0.8700; neighbours 1 N at 1.03 Å
H ×4 at 0.0657 0.2819 0.6810; neighbours 1 N at 1.02 Å
H ×4 at 0.9156 0.4025 0.3162; neighbours 1 N at 1.02 Å
H ×4 at 0.9534 0.1315 0.3210; neighbours 1 N at 1.03 Å
H ×4 at 0.8455 0.1970 0.3559; neighbours 1 N at 1.03 Å
H ×4 at 0.8827 0.2135 0.2066; neighbours 1 N at 1.02 Å
H ×4 at 0.0455 0.3598 0.5287; neighbours 1 N at 1.03 Å
H ×4 at 0.0337 0.0869 0.5757; neighbours 1 N at 1.02 Å
H ×4 at 0.5393 0.7797 0.1246; neighbours 1 N at 1.03 Å
N ×4 at 0.0266 0.2542 0.6026; neighbours 4 H at 1.02 Å
N ×4 at 0.1001 0.7651 0.8001; neighbours 4 H at 1.02 Å
N ×4 at 0.7218 0.7334 0.3968; neighbours 4 H at 1.02 Å
N ×4 at 0.8494 0.7406 0.7004; neighbours 4 H at 1.02 Å
F ×4 at 0.8063 0.9636 0.1102; neighbours 1 Be at 1.54 Å
F ×4 at 0.2538 0.7993 0.9348; neighbours 1 Be at 1.55 Å
F ×4 at 0.1570 0.7210 0.1306; neighbours 1 Be at 1.56 Å
F ×4 at 0.9434 0.4777 0.8895; neighbours 1 Be at 1.54 Å
F ×4 at 0.9567 0.0459 0.8515; neighbours 1 Be at 1.54 Å
F ×4 at 0.9975 0.2141 0.0639; neighbours 1 Be at 1.55 Å
F ×4 at 0.0926 0.2953 0.8652; neighbours 1 Be at 1.56 Å
F ×4 at 0.7922 0.5302 0.1479; neighbours 1 Be at 1.54 Å
Volume 115.0 Å³ per formula unit, formation energy -1.477 eV/atom

KBeHoF6
Space group P2_1/m (No. 11), 18 atoms in the conventional cell
Cell: a = 6.263 Å, b = 5.819 Å, c = 6.930 Å, β = 112.76 °
K ×2 at 0.5692 0.2500 0.2071; neighbours 12 F at 2.72–3.11 Å
Ho ×2 at 0.8852 0.2500 0.8196; neighbours 8 F at 2.23–2.35 Å
Be ×2 at 0.2653 0.2500 0.5339; neighbours 4 F at 1.52–1.55 Å
F ×2 at 0.4845 0.2500 0.7401; neighbours 1 Be at 1.55 Å, 1 Ho at 2.35 Å, 3 K at 2.97–3.07 Å
F ×4 at 0.7281 0.5373 0.5970; neighbours 1 Be at 1.54 Å, 1 Ho at 2.23 Å, 2 K at 2.97–3.00 Å
F ×4 at 0.8187 0.5019 0.0382; neighbours 2 Ho at 2.25 Å, 2 K at 2.72–2.77 Å
F ×2 at 0.9534 0.7500 0.4199; neighbours 1 Be at 1.52 Å, 1 Ho at 2.25 Å, 1 K at 3.11 Å
Volume 116.4 Å³ per formula unit, formation energy -3.890 eV/atom

K3BeF5
Space group I4/mcm (No. 140), 36 atoms in the conventional cell
Cell: a = 7.045 Å, c = 10.675 Å
K ×8 at 0.1784 0.6784 0.5000; neighbours 8 F at 2.59–2.79 Å
K ×4 at 0.5000 0.5000 0.2500; neighbours 10 F at 2.67–2.93 Å
Be ×4 at 0.0000 0.5000 0.2500; neighbours 4 F at 1.55 Å
F ×16 at 0.1250 0.3750 0.3357; neighbours 1 Be at 1.55 Å, 5 K at 2.63–2.93 Å
F ×4 at 0.0000 0.0000 0.5000; neighbours 6 K at 2.59–2.67 Å
Volume 132.5 Å³ per formula unit, formation energy -3.270 eV/atom

KBeF3
Space group P2_12_12_1 (No. 19), 20 atoms in the conventional cell
Cell: a = 4.438 Å, b = 5.405 Å, c = 11.956 Å
K ×4 at 0.7775 0.8171 0.3599; neighbours 8 F at 2.59–3.13 Å
Be ×4 at 0.6590 0.8001 0.0710; neighbours 4 F at 1.50–1.59 Å
F ×4 at 0.7307 0.6198 0.1630; neighbours 1 Be at 1.50 Å, 3 K at 2.59–2.80 Å
F ×4 at 0.7313 0.0686 0.0918; neighbours 1 Be at 1.51 Å, 3 K at 2.62–2.84 Å
F ×4 at 0.3092 0.7836 0.0436; neighbours 2 Be at 1.59 Å, 2 K at 2.80–3.13 Å
Volume 71.7 Å³ per formula unit, formation energy -3.434 eV/atom